Crystal structures (computed, ±0.03 eV per atom)

CuSm3Se6
Space group Pca2_1 (No. 29), 40 atoms in the conventional cell
Cell: a = 7.812 Å, b = 7.102 Å, c = 16.880 Å
Sm ×4 at 0.9480 0.2629 0.7527; neighbours 8 Se at 2.82–3.10 Å
Sm ×4 at 0.5564 0.2279 0.5886; neighbours 8 Se at 2.94–3.06 Å
Sm ×4 at 0.9398 0.2405 0.4110; neighbours 8 Se at 2.90–3.09 Å
Cu ×4 at 0.2166 0.4040 0.5195; neighbours 4 Se at 2.40–2.61 Å
Se ×4 at 0.2497 0.0705 0.4998; neighbours 1 Cu at 2.41 Å, 4 Sm at 3.00–3.09 Å
Se ×4 at 0.2539 0.0740 0.6782; neighbours 1 Se at 2.48 Å, 4 Sm at 3.01–3.10 Å
Se ×4 at 0.2449 0.0738 0.3253; neighbours 1 Se at 2.48 Å, 4 Sm at 3.01–3.08 Å
Se ×4 at 0.9129 0.3844 0.5832; neighbours 2 Cu at 2.40–2.61 Å, 4 Sm at 2.97–3.09 Å
Se ×4 at 0.5912 0.3812 0.4200; neighbours 1 Cu at 2.47 Å, 4 Sm at 2.90–3.06 Å
Se ×4 at 0.6008 0.3772 0.7495; neighbours 4 Sm at 2.82–2.94 Å
Volume 234.1 Å³ per formula unit, formation energy -17.12 eV per formula unit

CuSm3SnSe7
Space group P6_3 (No. 173), 24 atoms in the conventional cell
Cell: a = 10.386 Å, c = 6.184 Å
Sm ×6 at 0.3560 0.1370 0.4466; neighbours 8 Se at 2.88–3.39 Å
Cu ×2 at 0.0000 0.0000 0.4969; neighbours 3 Se at 2.37 Å
Sn ×2 at 0.6667 0.3333 0.8684; neighbours 4 Se at 2.47–2.52 Å
Se ×6 at 0.8969 0.1578 0.9773; neighbours 1 Cu at 2.37 Å, 4 Sm at 2.88–3.39 Å
Se ×6 at 0.9178 0.4875 0.6941; neighbours 1 Sn at 2.52 Å, 3 Sm at 2.98–3.16 Å
Se ×2 at 0.6667 0.3333 0.2680; neighbours 1 Sn at 2.47 Å, 3 Sm at 3.03 Å
Volume 288.9 Å³ per formula unit, formation energy -18.44 eV per formula unit
Same arrangement of atoms: CuEr3SiS7, CuLa3SnS7, AgPr3SiSe7, CuNd3SnS7

Cu2SnSe3
Space group Imm2 (No. 44), 12 atoms in the conventional cell
Cell: a = 4.052 Å, b = 12.017 Å, c = 5.642 Å
Cu ×4 at 0.0000 0.1701 0.0116; neighbours 4 Se at 2.40–2.45 Å
Sn ×2 at 0.0000 0.5000 0.9785; neighbours 4 Se at 2.51–2.62 Å
Se ×4 at 0.5000 0.1757 0.2382; neighbours 3 Cu at 2.40 Å, 1 Sn at 2.51 Å
Se ×2 at 0.0000 0.0000 0.7719; neighbours 2 Cu at 2.45 Å, 2 Sn at 2.62 Å
Volume 137.3 Å³ per formula unit, formation energy -2.39 eV per formula unit